## Relaxed crystal structure (calculated, from a machine-learned potential, ±1.2 kcal/mol per atom)

CsP7
Space group Pbcm (No. 57), 32 atoms in the conventional cell
Cell: a = 9.000 Å, b = 9.400 Å, c = 9.612 Å
Cs ×4 at 0.2858 0.2500 0.5000; neighbours 12 P at 3.56–3.98 Å, 4 Cs at 4.81–6.08 Å
P ×4 at 0.0557 0.8347 0.2500; neighbours 3 P at 2.14–2.20 Å, 2 Cs at 3.98 Å
P ×8 at 0.3386 0.6249 0.1336; neighbours 3 P at 2.20–2.24 Å, 2 Cs at 3.78–3.80 Å
P ×4 at 0.2452 0.9729 0.2500; neighbours 2 P at 2.14 Å, 2 Cs at 3.56 Å
P ×4 at 0.4174 0.8167 0.2500; neighbours 3 P at 2.14–2.24 Å, 2 Cs at 3.65 Å
P ×8 at 0.1040 0.6745 0.4112; neighbours 3 P at 2.20–2.22 Å, 1 Cs at 3.68 Å
Volume 203.3 Å³ per formula unit, formation energy -43 kcal/mol

* * *

### CsRbP
Space group F-43m (No. 216), 12 atoms in the conventional cell
Cell: a = 8.190 Å
Cs ×4 at 0.0000 0.0000 0.0000; neighbours 4 P at 3.55 Å, 6 Rb at 4.10 Å, 12 Cs at 5.79 Å
Rb ×4 at 0.5000 0.5000 0.5000; neighbours 4 P at 3.55 Å, 6 Cs at 4.10 Å
P ×4 at 0.2500 0.2500 0.7500; neighbours 4 Rb at 3.55 Å, 4 Cs at 3.55 Å
Volume 137.4 Å³ per formula unit, formation energy -5 kcal/mol

* * *

## CsRb2XCl6 in Fm-3m (No. 225): X = Tb, Dy, Er and Tm (±0.03 eV per atom)

- CsRb2TbCl6: a 11.620 Å, volume per formula unit 392.2 Å³, X–Cl distance 2.63 Å, formation energy -23.48 eV per formula unit
- CsRb2DyCl6: a 11.589 Å, volume per formula unit 389.1 Å³, X–Cl distance 2.61 Å, formation energy -23.59 eV per formula unit
- CsRb2ErCl6: a 11.543 Å, volume per formula unit 384.5 Å³, X–Cl distance 2.59 Å, formation energy -23.69 eV per formula unit
- CsRb2TmCl6: a 11.520 Å, volume per formula unit 382.3 Å³, X–Cl distance 2.58 Å, formation energy -23.64 eV per formula unit